Crystal structure (computed, from a machine-learned potential, ±0.05 eV/atom)

### Li3V2H2P4O16
Space group P1 (No. 1), 54 atoms in the conventional cell
Cell: a = 7.764 Å, b = 7.904 Å, c = 9.609 Å, α = 89.97 °, β = 67.41 °, γ = 89.97 °
Li ×1 at 0.6495 0.3791 0.7231
Li ×1 at 0.3488 0.6186 0.7736
Li ×1 at 0.1494 0.1366 0.7321
Li ×1 at 0.8447 0.8760 0.2804
Li ×1 at 0.6520 0.3565 0.2250
Li ×1 at 0.1544 0.1245 0.2239
V ×1 at 0.9937 0.5062 0.7527
V ×1 at 0.5132 0.9993 0.7489
V ×1 at 0.0051 0.4989 0.2508
V ×1 at 0.4963 0.9927 0.2514
P ×1 at 0.7647 0.1519 0.9294
P ×1 at 0.2649 0.3415 0.9338
P ×1 at 0.7341 0.6585 0.5620
P ×1 at 0.7667 0.1564 0.4323
P ×1 at 0.2429 0.8492 0.5720
P ×1 at 0.2563 0.3462 0.4309
P ×1 at 0.7411 0.6494 0.0719
P ×1 at 0.2410 0.8351 0.0594
H ×1 at 0.5207 0.5105 0.0170
H ×1 at 0.4776 0.4923 0.4840
H ×1 at 0.0220 0.9845 0.5171
H ×1 at 0.0148 0.9826 0.0068
O ×1 at 0.9443 0.0627 0.9044
O ×1 at 0.8575 0.6702 0.9062
O ×1 at 0.7992 0.3207 0.8477
O ×1 at 0.6449 0.0446 0.8580
O ×1 at 0.4418 0.4418 0.9025
O ×1 at 0.3602 0.8191 0.8915
O ×1 at 0.3119 0.1652 0.8620
O ×1 at 0.1509 0.4383 0.8603
O ×1 at 0.8418 0.5600 0.6393
O ×1 at 0.6852 0.8381 0.6239
O ×1 at 0.6479 0.1776 0.6024
O ×1 at 0.5559 0.5599 0.5913
O ×1 at 0.3467 0.9621 0.6464
O ×1 at 0.1952 0.6814 0.6531
O ×1 at 0.9450 0.0573 0.3985
O ×1 at 0.8591 0.6750 0.3920
O ×1 at 0.1426 0.3282 0.5983
O ×1 at 0.0607 0.9513 0.6013
O ×1 at 0.8115 0.3329 0.3601
O ×1 at 0.6525 0.0603 0.3587
O ×1 at 0.4449 0.4349 0.4018
O ×1 at 0.3582 0.8303 0.4053
O ×1 at 0.3035 0.1812 0.3454
O ×1 at 0.1439 0.4563 0.3615
O ×1 at 0.8455 0.5340 0.1450
O ×1 at 0.6950 0.8153 0.1560
O ×1 at 0.6380 0.1689 0.0963
O ×1 at 0.5582 0.5489 0.1014
O ×1 at 0.3385 0.9394 0.1397
O ×1 at 0.1806 0.6622 0.1285
O ×1 at 0.1450 0.3213 0.1047
O ×1 at 0.0563 0.9366 0.0898
Volume 272.2 Å³ per formula unit, formation energy −2.426 eV/atom